## Relaxed crystal structure (calculated, machine-learned potential, ±1.2 kcal/mol per atom)

### NbFe4Al
Space group P-3m1 (No. 164), 12 atoms in the conventional cell
Cell: a = 4.811 Å, c = 7.699 Å
Nb ×2 at 0.6667 0.3333 0.9270; neighbours 12 Fe at 2.77–2.85 Å, 1 Al at 2.85 Å, 3 Nb at 3.00 Å
Al ×2 at 0.3333 0.6667 0.4429; neighbours 12 Fe at 2.72–2.82 Å, 1 Nb at 2.85 Å, 3 Al at 2.91 Å
Fe ×1 at 0.0000 0.0000 0.5000; neighbours 6 Fe at 2.38 Å, 6 Al at 2.81 Å
Fe ×1 at 0.0000 0.0000 0.0000; neighbours 6 Fe at 2.40 Å, 6 Nb at 2.83 Å
Fe ×6 at 0.8305 0.1695 0.2520; neighbours 6 Fe at 2.36–2.45 Å, 3 Al at 2.72–2.82 Å, 3 Nb at 2.77–2.85 Å
Volume 77.2 Å³ per formula unit, formation energy -15 kcal/mol

## Relaxed crystal structures (±0.05 eV/atom)

TaNbAl6
Space group P4/mmm (No. 123), 8 atoms in the conventional cell
Cell: a = 3.826 Å, c = 8.563 Å
Ta ×1 at 0.5000 0.5000 0.5000; neighbours 12 Al at 2.71–2.87 Å, 4 Ta at 3.83 Å
Nb ×1 at 0.0000 0.0000 0.0000; neighbours 12 Al at 2.71–2.88 Å, 4 Nb at 3.83 Å
Al ×1 at 0.5000 0.5000 0.0000; neighbours 4 Nb at 2.71 Å, 8 Al at 2.88 Å
Al ×1 at 0.0000 0.0000 0.5000; neighbours 4 Ta at 2.71 Å, 8 Al at 2.87 Å
Al ×4 at 0.0000 0.5000 0.2507; neighbours 8 Al at 2.71–2.88 Å, 2 Ta at 2.87 Å, 2 Nb at 2.88 Å
Volume 125.3 Å³ per formula unit, formation energy -0.407 eV/atom

Tb6Nb4Al43
Space group P6_3/mcm (No. 193), 106 atoms in the conventional cell
Cell: a = 11.051 Å, c = 17.777 Å
Tb ×12 at 0.0000 0.4709 0.0959; neighbours 15 Al at 3.04–3.47 Å, 1 Tb at 3.47 Å, 1 Nb at 3.51 Å
Nb ×2 at 0.0000 0.0000 0.0000; neighbours 12 Al at 2.70–2.88 Å
Nb ×6 at 0.0000 0.2720 0.2500; neighbours 10 Al at 2.61–2.75 Å, 2 Tb at 3.51 Å
Al ×12 at 0.5936 0.4449 0.2500; neighbours 1 Nb at 2.71 Å, 7 Al at 2.74–2.86 Å, 2 Tb at 3.09 Å
Al ×12 at 0.0000 0.8413 0.6152; neighbours 2 Nb at 2.70 Å, 7 Al at 2.75–2.94 Å, 1 Tb at 3.47 Å
Al ×12 at 0.4946 0.2473 0.0000; neighbours 6 Al at 2.74–2.85 Å, 4 Tb at 3.12–3.40 Å
Al ×6 at 0.0000 0.8522 0.2500; neighbours 2 Nb at 2.61 Å, 10 Al at 2.83–2.94 Å
Al ×8 at 0.6667 0.3333 0.1253; neighbours 9 Al at 2.71–2.84 Å, 3 Tb at 3.25 Å
Al ×12 at 0.0000 0.7438 0.0297; neighbours 9 Al at 2.74–3.02 Å, 1 Nb at 2.88 Å, 2 Tb at 3.24–3.26 Å
Al ×24 at 0.3955 0.2364 0.1623; neighbours 6 Al at 2.71–2.88 Å, 1 Nb at 2.75 Å, 2 Tb at 3.04–3.33 Å
Volume 940.1 Å³ per formula unit, formation energy -0.363 eV/atom

NbTc2Al
Space group Fm-3m (No. 225), 16 atoms in the conventional cell
Cell: a = 6.208 Å
Nb ×4 at 0.0000 0.0000 0.0000; neighbours 8 Tc at 2.69 Å, 6 Al at 3.10 Å
Al ×4 at 0.0000 0.5000 0.0000; neighbours 8 Tc at 2.69 Å, 6 Nb at 3.10 Å
Tc ×8 at 0.7500 0.7500 0.7500; neighbours 4 Nb at 2.69 Å, 4 Al at 2.69 Å, 6 Tc at 3.10 Å
Volume 59.8 Å³ per formula unit, formation energy -0.375 eV/atom

Ti3NbAl2
Space group P-3m1 (No. 164), 6 atoms in the conventional cell
Cell: a = 4.573 Å, c = 5.493 Å
Ti ×2 at 0.3333 0.6667 0.2278; neighbours 5 Al at 2.65–2.78 Å, 3 Nb at 2.92 Å, 9 Ti at 3.03–3.99 Å
Ti ×1 at 0.0000 0.0000 0.5000; neighbours 2 Nb at 2.75 Å, 6 Al at 2.94 Å, 6 Ti at 3.03 Å
Nb ×1 at 0.0000 0.0000 0.0000; neighbours 8 Ti at 2.75–2.92 Å, 6 Al at 3.02 Å
Al ×2 at 0.3333 0.6667 0.7346; neighbours 8 Ti at 2.65–2.94 Å, 3 Nb at 3.02 Å
Volume 99.5 Å³ per formula unit, formation energy -0.330 eV/atom

NbV2Al
Space group Cmm2 (No. 35), 8 atoms in the conventional cell
Cell: a = 3.250 Å, b = 4.317 Å, c = 8.666 Å
Nb ×2 at 0.5000 0.0000 0.7484; neighbours 6 Nb at 2.70–3.25 Å, 4 V at 2.81–3.14 Å, 4 Al at 2.81–3.14 Å
Al ×2 at 0.0000 0.0000 0.0123; neighbours 4 V at 2.66–3.01 Å, 4 Al at 2.70 Å, 4 Nb at 2.81–3.14 Å
V ×2 at 0.0000 0.0000 0.4846; neighbours 10 V at 2.57–3.25 Å, 4 Nb at 2.81–3.14 Å
V ×2 at 0.5000 0.0000 0.2547; neighbours 10 V at 2.57–3.25 Å, 4 Al at 2.66–3.01 Å
Volume 60.8 Å³ per formula unit, formation energy -0.085 eV/atom

Y6Nb4Al43
Space group P6_3/mcm (No. 193), 106 atoms in the conventional cell
Cell: a = 11.051 Å, c = 17.774 Å
Y ×12 at 0.0000 0.4699 0.0963; neighbours 15 Al at 3.05–3.46 Å, 1 Y at 3.49 Å, 1 Nb at 3.50 Å
Nb ×2 at 0.0000 0.0000 0.0000; neighbours 12 Al at 2.70–2.88 Å
Nb ×6 at 0.0000 0.2723 0.2500; neighbours 10 Al at 2.61–2.75 Å, 2 Y at 3.50 Å
Al ×12 at 0.5935 0.4446 0.2500; neighbours 1 Nb at 2.71 Å, 7 Al at 2.74–2.87 Å, 2 Y at 3.08 Å
Al ×12 at 0.0000 0.8415 0.6153; neighbours 2 Nb at 2.70 Å, 7 Al at 2.74–2.93 Å, 1 Y at 3.46 Å
Al ×12 at 0.4943 0.2471 0.0000; neighbours 6 Al at 2.74–2.86 Å, 4 Y at 3.12–3.41 Å
Al ×6 at 0.0000 0.8521 0.2500; neighbours 2 Nb at 2.61 Å, 10 Al at 2.83–2.93 Å
Al ×8 at 0.6667 0.3333 0.1250; neighbours 9 Al at 2.71–2.85 Å, 3 Y at 3.25 Å
Al ×12 at 0.0000 0.7443 0.0300; neighbours 9 Al at 2.74–3.02 Å, 1 Nb at 2.88 Å, 2 Y at 3.25 Å
Al ×24 at 0.3954 0.2365 0.1621; neighbours 6 Al at 2.71–2.88 Å, 1 Nb at 2.75 Å, 2 Y at 3.05–3.32 Å
Volume 939.9 Å³ per formula unit, formation energy -0.356 eV/atom

## Relaxed crystal structures (±0.03 eV/atom)

Na6Al5Nb3Si6S6O48
Space group P1 (No. 1), 222 atoms in the conventional cell
Cell: a = 8.506 Å, b = 14.859 Å, c = 21.755 Å, α = 89.32 °, β = 89.45 °, γ = 89.49 °
Na: neighbours 5 to 8 O at 2.21–3.05 Å
Nb: neighbours 6 O at 1.79–2.24 Å
Al: neighbours 4 to 6 O at 1.72–2.19 Å
Si: neighbours 4 O at 1.56–1.71 Å
S: neighbours 4 O at 1.43–1.52 Å
O: neighbours 0 to 1 Si at 1.56–1.71 Å, 0 to 1 Al at 1.72–2.19 Å, 0 to 3 Na at 2.21–3.05 Å, 0 to 1 S at 1.43–1.52 Å, 0 to 1 Nb at 1.79–2.24 Å
Volume 916.4 Å³ per formula unit, formation energy -2.521 eV/atom

---

Na2Al3Nb5Si6S6O48
Space group P1 (No. 1), 210 atoms in the conventional cell
Cell: a = 8.589 Å, b = 14.842 Å, c = 21.886 Å, α = 90.06 °, β = 90.60 °, γ = 90.33 °
Na: neighbours 5 to 7 O at 2.28–2.95 Å
Nb: neighbours 6 O at 1.79–2.27 Å
Al: neighbours 4 to 6 O at 1.71–2.19 Å
Si: neighbours 4 O at 1.55–1.70 Å
S: neighbours 4 O at 1.42–1.52 Å
O: neighbours 0 to 1 Si at 1.55–1.70 Å, 0 to 1 Al at 1.71–2.19 Å, 0 to 1 Na at 2.28–2.95 Å, 0 to 1 S at 1.42–1.52 Å, 0 to 1 Nb at 1.79–2.27 Å
Volume 929.9 Å³ per formula unit, formation energy -2.479 eV/atom

---

Na2Al6Nb2Si3S9O48
Space group P1 (No. 1), 210 atoms in the conventional cell
Cell: a = 8.335 Å, b = 14.403 Å, c = 21.453 Å, α = 90.11 °, β = 90.05 °, γ = 90.06 °
Na: neighbours 6 O at 2.22–2.76 Å
Nb: neighbours 6 O at 1.77–2.17 Å
Al: neighbours 6 O at 1.71–2.30 Å
Si: neighbours 4 O at 1.56–1.74 Å
S: neighbours 4 O at 1.43–1.53 Å
O: neighbours 0 to 1 S at 1.43–1.53 Å, 0 to 1 Al at 1.71–2.30 Å, 0 to 1 Nb at 1.77–2.17 Å, 0 to 1 Si at 1.56–1.74 Å, 0 to 1 Na at 2.22–2.76 Å
Volume 858.5 Å³ per formula unit, formation energy -2.313 eV/atom

---

Na6Al2Nb6Si9S3O48
Space group P1 (No. 1), 222 atoms in the conventional cell
Cell: a = 8.742 Å, b = 15.108 Å, c = 21.988 Å, α = 90.30 °, β = 90.09 °, γ = 90.02 °
Na: neighbours 6 to 9 O at 2.23–3.03 Å
Nb: neighbours 6 O at 1.83–2.27 Å
Al: neighbours 5 to 6 O at 1.74–2.33 Å
Si: neighbours 4 O at 1.56–1.68 Å
S: neighbours 4 O at 1.44–1.52 Å
O: neighbours 0 to 1 Si at 1.56–1.68 Å, 0 to 1 Nb at 1.83–2.27 Å, 0 to 1 S at 1.44–1.52 Å, 0 to 3 Na at 2.23–3.03 Å, 0 to 1 Al at 1.74–2.33 Å
Volume 968.0 Å³ per formula unit, formation energy -2.700 eV/atom

---

Na8Al3NbSi5SO24
Space group P1 (No. 1), 126 atoms in the conventional cell
Cell: a = 8.793 Å, b = 8.801 Å, c = 21.297 Å, α = 89.86 °, β = 89.11 °, γ = 60.12 °
Na: neighbours 6 to 8 O at 2.24–3.04 Å
Nb: neighbours 6 O at 1.84–2.23 Å
Al: neighbours 4 to 6 O at 1.74–2.17 Å
Si: neighbours 4 O at 1.58–1.69 Å
S: neighbours 4 O at 1.45–1.51 Å
O: neighbours 0 to 1 Si at 1.58–1.69 Å, 0 to 1 Al at 1.74–2.17 Å, 1 to 3 Na at 2.24–3.04 Å, 0 to 1 S at 1.45–1.51 Å, 0 to 1 Nb at 1.84–2.23 Å
Volume 476.3 Å³ per formula unit, formation energy -2.779 eV/atom

---

Na10Al2Nb6Si11SO48
Space group P1 (No. 1), 234 atoms in the conventional cell
Cell: a = 8.845 Å, b = 15.200 Å, c = 21.875 Å, α = 90.28 °, β = 90.09 °, γ = 90.06 °
Na: neighbours 6 to 8 O at 2.24–3.04 Å
Nb: neighbours 6 O at 1.84–2.24 Å
Al: neighbours 5 to 6 O at 1.79–2.09 Å
Si: neighbours 4 O at 1.57–1.68 Å
S: neighbours 4 O at 1.44–1.50 Å
O: neighbours 0 to 1 S at 1.44–1.50 Å, 0 to 1 Nb at 1.84–2.24 Å, 0 to 1 Si at 1.57–1.68 Å, 0 to 3 Na at 2.24–3.04 Å, 0 to 1 Al at 1.79–2.09 Å
Volume 980.3 Å³ per formula unit, formation energy -2.832 eV/atom

## AlNb3P6O24 polymorphs (±20 kJ/mol)

a) R3, 462.0 Å³ per formula unit, relative energy 0.0 kJ/mol; a = 8.556 Å, c = 21.863 Å
   Nb: 6 O at 1.92–1.98 Å
   Al: 6 O at 1.86–1.89 Å
   P: 4 O at 1.48–1.55 Å
   O: 1 P at 1.48–1.55 Å, 0 to 1 Nb at 1.92–1.98 Å, 0 to 1 Al at 1.86–1.89 Å
b) P3, 463.0 Å³ per formula unit, relative energy 21.8 kJ/mol; a = 8.565 Å, c = 21.862 Å
   Nb: 6 O at 1.89–2.01 Å
   Al: 6 O at 1.84–1.93 Å
   P: 4 O at 1.47–1.57 Å
   O: 1 P at 1.47–1.57 Å, 0 to 1 Al at 1.84–1.93 Å, 0 to 1 Nb at 1.89–2.01 Å

## Na3AlNbSi2PO12 polymorphs (±3 kcal/mol)

A) Cc, 237.5 Å³ per formula unit, energy above the lowest 2.0 kcal/mol; a = 15.094 Å, b = 8.780 Å, c = 8.838 Å, β = 125.8 °
   Na: 6 to 8 O at 2.29–2.96 Å
   Nb: 6 O at 1.90–2.10 Å
   Al: 6 O at 1.80–2.07 Å
   Si: 4 O at 1.58–1.66 Å
   P: 4 O at 1.50–1.56 Å
   O: 0 to 1 P at 1.50–1.56 Å, 0 to 1 Al at 1.80–2.07 Å, 1 to 3 Na at 2.29–2.96 Å, 0 to 1 Si at 1.58–1.66 Å, 0 to 1 Nb at 1.90–2.10 Å
B) Cc, 239.3 Å³ per formula unit, energy above the lowest 0.0 kcal/mol; a = 15.161 Å, b = 26.183 Å, c = 8.881 Å, β = 125.5 °
   Na: 5 to 8 O at 2.27–3.04 Å
   Nb: 6 O at 1.85–2.14 Å
   Al: 5 to 6 O at 1.76–2.26 Å
   Si: 4 O at 1.57–1.68 Å
   P: 4 O at 1.49–1.58 Å
   O: 0 to 1 Si at 1.57–1.68 Å, 0 to 1 Nb at 1.85–2.14 Å, 0 to 4 Na at 2.27–3.04 Å, 0 to 1 Al at 1.76–2.26 Å, 0 to 1 P at 1.49–1.58 Å

## Isostructural NbLAl, L = Cr, Fe, Co, Cu and Zn, Amm2 (No. 38) (±5 kJ/mol per atom)

compound  a (Å)  b (Å)  c (Å)  volume per formula unit (Å³)  formation energy from the elements (kJ/mol)
NbCrAl    8.314  4.981  8.602  44.5                          -59
NbFeAl    8.148  4.976  8.491  43.0                          -90
NbCoAl    7.943  5.006  8.459  42.0                          -112
NbCuAl    8.074  5.057  8.542  43.6                          -81
NbZnAl    8.320  5.063  8.659  45.6                          -97